Relaxed crystal structures (calculated, ±0.03 eV per atom)

### Tb3NbO7
Space group Cmcm (No. 63), 44 atoms in the conventional cell
Cell: a = 10.583 Å, b = 7.254 Å, c = 7.477 Å
Tb ×8 at 0.7276 0.2931 0.2500; neighbours 7 O at 2.21–2.58 Å
Tb ×4 at 0.5000 0.0000 0.0000; neighbours 8 O at 2.33–2.63 Å
Nb ×4 at 0.5000 0.5000 0.0000; neighbours 6 O at 1.96 Å
O ×8 at 0.8688 0.5233 0.2500; neighbours 4 Tb at 2.21–2.33 Å
O ×16 at 0.6290 0.3076 0.5371; neighbours 1 Nb at 1.97 Å, 3 Tb at 2.32–2.63 Å
O ×4 at 0.5000 0.4189 0.2500; neighbours 2 Nb at 1.96 Å, 2 Tb at 2.58 Å
Volume 143.5 Å³ per formula unit, formation energy -39.84 eV per formula unit

### AgCrHfS4
Space group P-1 (No. 2), 28 atoms in the conventional cell
Cell: a = 6.264 Å, b = 7.139 Å, c = 12.343 Å, α = 83.79 °, β = 79.72 °, γ = 89.54 °
Hf ×2 at 0.8690 0.6835 0.7269; neighbours 6 S at 2.39–2.84 Å
Hf ×2 at 0.2479 0.8586 0.0149; neighbours 6 S at 2.45–2.65 Å
Cr ×2 at 0.6501 0.5711 0.2571; neighbours 6 S at 2.28–2.71 Å
Cr ×2 at 0.6630 0.0637 0.2569; neighbours 6 S at 2.28–2.55 Å
Ag ×2 at 0.8626 0.2440 0.5170; neighbours 5 S at 2.48–2.76 Å
Ag ×2 at 0.2947 0.4042 0.0011; neighbours 6 S at 2.58–2.94 Å
S ×2 at 0.1409 0.6653 0.8658; neighbours 2 Cr at 2.51–2.58 Å, 2 Hf at 2.60–2.62 Å, 2 Ag at 2.66–2.94 Å
S ×2 at 0.1357 0.1424 0.8808; neighbours 2 Hf at 2.52–2.65 Å, 2 Cr at 2.53–2.71 Å, 1 Ag at 2.80 Å
S ×2 at 0.4933 0.8028 0.3568; neighbours 2 Cr at 2.28 Å, 1 Ag at 2.48 Å
S ×2 at 0.4625 0.2974 0.3577; neighbours 2 Cr at 2.39 Å, 1 Hf at 2.48 Å
S ×2 at 0.0535 0.9690 0.6415; neighbours 1 Cr at 2.35 Å, 1 Hf at 2.40 Å, 2 Ag at 2.58–2.76 Å
S ×2 at 0.0827 0.4550 0.6301; neighbours 1 Cr at 2.36 Å, 1 Hf at 2.39 Å, 2 Ag at 2.64–2.70 Å
S ×2 at 0.3935 0.0957 0.1240; neighbours 3 Hf at 2.54–2.84 Å, 1 Cr at 2.55 Å, 1 Ag at 2.67 Å
S ×2 at 0.3462 0.6151 0.1518; neighbours 2 Hf at 2.45–2.69 Å, 1 Cr at 2.49 Å, 2 Ag at 2.58–2.68 Å
Volume 135.0 Å³ per formula unit, formation energy -6.78 eV per formula unit

* * *

Relaxed crystal structures (±5 kJ/mol per atom)

Li2BiO3
Space group Cm (No. 8), 24 atoms in the conventional cell
Cell: a = 5.794 Å, b = 9.707 Å, c = 5.463 Å, β = 91.61 °
Li ×4 at 0.8296 0.6791 0.0134
Li ×4 at 0.1686 0.6777 0.5339
Bi ×2 at 0.3019 0.5000 0.9918
Bi ×2 at 0.7028 0.5000 0.5355
O ×4 at 0.8381 0.6670 0.3868
O ×4 at 0.1303 0.6749 0.8787
O ×2 at 0.3546 0.5000 0.5406
O ×2 at 0.7074 0.5000 0.9008
Volume 76.8 Å³ per formula unit, formation energy -891 kJ/mol

Mg6TiSiO8
Space group Cm (No. 8), 32 atoms in the conventional cell
Cell: a = 5.878 Å, b = 6.191 Å, c = 8.611 Å, β = 90.14 °
Mg ×2 at 0.0067 0.0000 0.4992
Mg ×2 at 0.5061 0.0000 0.4991
Mg ×4 at 0.2559 0.2507 0.7433
Mg ×4 at 0.2539 0.2515 0.2561
Ti ×2 at 0.0407 0.0000 0.9998
Si ×2 at 0.4991 0.0000 0.0237
O ×2 at 0.0069 0.0000 0.7404
O ×2 at 0.0055 0.0000 0.2578
O ×2 at 0.5094 0.0000 0.7289
O ×2 at 0.5068 0.0000 0.2497
O ×4 at 0.6935 0.8060 0.0079
O ×4 at 0.2568 0.2497 0.4937
Volume 156.7 Å³ per formula unit, formation energy -4212 kJ/mol

VH16C4N3O12
Space group P2_12_12_1 (No. 19), 144 atoms in the conventional cell
Cell: a = 7.955 Å, b = 11.024 Å, c = 15.441 Å
V ×4 at 0.5475 0.0453 0.2482
H ×4 at 0.4843 0.0843 0.0091
H ×4 at 0.4194 0.1085 0.9143
H ×4 at 0.1674 0.9602 0.1763
H ×4 at 0.9719 0.9711 0.1690
H ×4 at 0.9522 0.0930 0.4206
H ×4 at 0.0163 0.2366 0.4120
H ×4 at 0.8260 0.2041 0.4538
H ×4 at 0.8563 0.1853 0.3485
H ×4 at 0.0997 0.2754 0.1675
H ×4 at 0.2805 0.1999 0.1749
H ×4 at 0.2805 0.3464 0.1460
H ×4 at 0.2037 0.2420 0.0768
H ×4 at 0.2540 0.0165 0.4602
H ×4 at 0.4052 0.0474 0.5307
H ×4 at 0.4548 0.0225 0.4251
H ×4 at 0.3529 0.1492 0.4521
C ×4 at 0.7655 0.2361 0.1880
C ×4 at 0.6569 0.2132 0.1068
C ×4 at 0.4901 0.8545 0.1288
C ×4 at 0.6840 0.8634 0.1296
N ×4 at 0.9132 0.1805 0.4082
N ×4 at 0.2166 0.2652 0.1409
N ×4 at 0.3680 0.0593 0.4672
O ×4 at 0.5965 0.9794 0.3407
O ×4 at 0.7304 0.1684 0.2529
O ×4 at 0.5510 0.1279 0.1166
O ×4 at 0.8780 0.3126 0.1875
O ×4 at 0.6811 0.2754 0.0418
O ×4 at 0.3854 0.1290 0.2720
O ×4 at 0.4167 0.9204 0.1869
O ×4 at 0.7419 0.9383 0.1839
O ×4 at 0.4187 0.7903 0.0760
O ×4 at 0.7657 0.7998 0.0784
O ×4 at 0.4606 0.0459 0.9534
O ×4 at 0.0775 0.9970 0.1431
Volume 338.5 Å³ per formula unit, formation energy -3621 kJ/mol

Tl4Bi
Space group R-3m (No. 166), 15 atoms in the conventional cell
Cell: a = 3.435 Å, c = 41.895 Å
Tl ×6 at 0.6667 0.3333 0.9322
Tl ×6 at 0.3333 0.6667 0.8660
Bi ×3 at 0.0000 0.0000 0.0000
Volume 142.7 Å³ per formula unit, formation energy 3 kJ/mol
Same arrangement of atoms: MoIr4, NbAu4, RuCo4, Pb4Bi

MgZn2Co2Si2O10
Space group P1 (No. 1), 17 atoms in the conventional cell
Cell: a = 5.301 Å, b = 5.665 Å, c = 6.933 Å, α = 109.72 °, β = 109.12 °, γ = 90.62 °
Mg ×1 at 0.5275 0.5391 0.2444
Zn ×1 at 0.9609 0.8387 0.2728
Zn ×1 at 0.1896 0.2884 0.7419
Co ×1 at 0.5583 0.0428 0.5259
Co ×1 at 0.4920 0.9688 0.9850
Si ×1 at 0.0725 0.2987 0.2127
Si ×1 at 0.8936 0.6586 0.7535
O ×1 at 0.2313 0.2015 0.0363
O ×1 at 0.1864 0.1681 0.3965
O ×1 at 0.7845 0.7896 0.9520
O ×1 at 0.7863 0.7623 0.5553
O ×1 at 0.8105 0.3487 0.6537
O ×1 at 0.2244 0.6699 0.8500
O ×1 at 0.1935 0.5959 0.3179
O ×1 at 0.7468 0.2785 0.1317
O ×1 at 0.4197 0.0339 0.7268
O ×1 at 0.5821 0.8938 0.2439
Volume 183.5 Å³ per formula unit, formation energy -3521 kJ/mol

Na2Si2Se5
Space group Cmcm (No. 63), 72 atoms in the conventional cell
Cell: a = 13.295 Å, b = 13.104 Å, c = 10.810 Å
Na ×8 at 0.8295 0.7468 0.7500
Na ×8 at 0.6487 0.0000 0.5000
Si ×8 at 0.1351 0.0481 0.7500
Si ×8 at 0.0000 0.2458 0.9179
Se ×8 at 0.2717 0.0459 0.2500
Se ×8 at 0.0000 0.3434 0.0840
Se ×4 at 0.0000 0.3496 0.7500
Se ×16 at 0.8575 0.8519 0.0765
Se ×4 at 0.0000 0.9431 0.7500
Volume 235.4 Å³ per formula unit, formation energy -753 kJ/mol

KH3As4O12
Space group P1 (No. 1), 20 atoms in the conventional cell
Cell: a = 5.132 Å, b = 6.919 Å, c = 7.505 Å, α = 63.75 °, β = 78.66 °, γ = 84.53 °
K ×1 at 0.0092 0.9850 0.0046
As ×1 at 0.4029 0.8810 0.4254
As ×1 at 0.5939 0.1257 0.5720
As ×1 at 0.8362 0.6807 0.6809
As ×1 at 0.1572 0.3305 0.3107
H ×1 at 0.5108 0.6554 0.2782
H ×1 at 0.4866 0.3447 0.7249
H ×1 at 0.9711 0.4897 0.9799
O ×1 at 0.1100 0.7119 0.5031
O ×1 at 0.8911 0.2844 0.5015
O ×1 at 0.5755 0.6300 0.6019
O ×1 at 0.4233 0.3694 0.3967
O ×1 at 0.5132 0.8121 0.2257
O ×1 at 0.4814 0.1886 0.7753
O ×1 at 0.8777 0.4542 0.8879
O ×1 at 0.1047 0.5447 0.1081
O ×1 at 0.3061 0.9622 0.6263
O ×1 at 0.6964 0.0355 0.3760
O ×1 at 0.7656 0.8849 0.7482
O ×1 at 0.2321 0.1155 0.2547
Volume 234.3 Å³ per formula unit, formation energy -2786 kJ/mol

Mn3Bi
Space group I4/mmm (No. 139), 8 atoms in the conventional cell
Cell: a = 4.072 Å, c = 8.706 Å
Mn ×4 at 0.5000 0.0000 0.2500
Mn ×2 at 0.0000 0.0000 0.5000
Bi ×2 at 0.0000 0.0000 0.0000
Volume 72.2 Å³ per formula unit, formation energy 79 kJ/mol
Same arrangement of atoms: IrZn3, K3Dy, K3Y, YbTm3